## Relaxed crystal structure (computed, machine-learned potential, ±0.7 kcal/mol per atom)

### Na2CuInCl6
Space group Fm-3m (No. 225), 40 atoms in the conventional cell
Cell: a = 9.917 Å
Na ×8
In ×4; neighbours 6 Cl at 2.48 Å
Cu ×4; neighbours 6 Cl at 2.47 Å
Cl ×24; neighbours 1 Cu at 2.47 Å, 1 In at 2.48 Å
Volume 243.8 Å³ per formula unit, formation energy -323 kcal/mol